## Crystal structures (computed, machine-learned potential, ±0.03 eV per atom)

LiNi3AlO5
Space group C2/m (No. 12), 40 atoms in the conventional cell
Cell: a = 5.003 Å, b = 14.400 Å, c = 5.082 Å, β = 110.45 °
Li ×4 at 0.5000 0.7002 0.5000
Al ×4 at 0.0000 0.7014 0.0000
Ni ×4 at 0.0000 0.8985 0.0000
Ni ×2 at 0.5000 0.0000 0.0000
Ni ×4 at 0.0000 0.6054 0.5000
Ni ×2 at 0.0000 0.0000 0.5000
O ×4 at 0.2520 0.5000 0.7432
O ×8 at 0.7648 0.6052 0.7609
O ×8 at 0.2386 0.7049 0.7810
Volume 85.8 Å³ per formula unit, formation energy −19.71 eV per formula unit

---

LiAlO2
Space group R-3m (No. 166), 12 atoms in the conventional cell
Cell: a = 2.786 Å, c = 14.094 Å
Li ×3 at 0.3333 0.6667 0.6667
Al ×3 at 0.6667 0.3333 0.8333
O ×6 at 0.3333 0.6667 0.9053
Volume 31.6 Å³ per formula unit, formation energy −12.47 eV per formula unit

---

LiAlO2
Space group P-4m2 (No. 115), 48 atoms in the conventional cell
Cell: a = 3.838 Å, c = 24.845 Å
Li ×2 at 0.5000 0.5000 0.3332
Li ×2 at 0.0000 0.0000 0.1674
Li ×2 at 0.5000 0.0000 0.2556
Li ×1 at 0.5000 0.5000 0.0000
Li ×2 at 0.0000 0.5000 0.0828
Li ×2 at 0.0000 0.5000 0.5892
Li ×1 at 0.0000 0.0000 0.5000
Al ×2 at 0.0000 0.5000 0.2497
Al ×2 at 0.5000 0.0000 0.0835
Al ×2 at 0.0000 0.0000 0.3334
Al ×2 at 0.5000 0.5000 0.1670
Al ×1 at 0.0000 0.0000 0.0000
Al ×2 at 0.5000 0.0000 0.5829
Al ×1 at 0.5000 0.5000 0.5000
O ×2 at 0.5000 0.5000 0.2432
O ×2 at 0.0000 0.5000 0.3333
O ×2 at 0.0000 0.0000 0.0754
O ×2 at 0.5000 0.0000 0.1588
O ×2 at 0.0000 0.0000 0.2581
O ×2 at 0.5000 0.0000 0.3333
O ×2 at 0.5000 0.5000 0.9086
O ×2 at 0.0000 0.5000 0.9921
O ×2 at 0.0000 0.5000 0.1752
O ×2 at 0.5000 0.5000 0.5762
O ×2 at 0.0000 0.0000 0.4086
O ×2 at 0.5000 0.0000 0.5085
Volume 30.5 Å³ per formula unit, formation energy −12.21 eV per formula unit

---

Li5AlO4
Space group Pbca (No. 61), 80 atoms in the conventional cell
Cell: a = 8.887 Å, b = 9.041 Å, c = 9.009 Å
Li ×8 at 0.3685 0.3788 0.1464
Li ×8 at 0.3330 0.1198 0.1056
Li ×8 at 0.4006 0.8557 0.1271
Li ×8 at 0.3619 0.6017 0.8857
Li ×8 at 0.3975 0.1588 0.3817
Al ×8 at 0.3838 0.6230 0.3560
O ×8 at 0.2679 0.7430 0.2520
O ×8 at 0.2613 0.5378 0.4855
O ×8 at 0.4994 0.7425 0.4633
O ×8 at 0.5059 0.9896 0.7526
Volume 90.5 Å³ per formula unit, formation energy −25.07 eV per formula unit

---

LiAl5O8
Space group P4_332 (No. 212), 56 atoms in the conventional cell
Cell: a = 7.877 Å
Li ×4 at 0.1250 0.8750 0.3750
Al ×8 at 0.9979 0.9979 0.9979
Al ×12 at 0.1188 0.6250 0.1312
O ×8 at 0.6147 0.8853 0.1147
O ×24 at 0.6154 0.6150 0.3676
Volume 122.2 Å³ per formula unit, formation energy −47.68 eV per formula unit

---

Li2SrAl4P4O20
Space group C2/c (No. 15), 124 atoms in the conventional cell
Cell: a = 19.263 Å, b = 7.352 Å, c = 11.716 Å, β = 126.82 °
Sr ×4 at 0.0000 0.9893 0.7500
Li ×8 at 0.2092 0.0095 0.2077
Al ×8 at 0.1226 0.3549 0.7573
Al ×8 at 0.8766 0.6357 0.5019
P ×8 at 0.2098 0.9971 0.9598
P ×8 at 0.5454 0.2263 0.5404
O ×8 at 0.7304 0.9643 0.8783
O ×8 at 0.2657 0.0393 0.4089
O ×8 at 0.1489 0.1566 0.8755
O ×8 at 0.8493 0.8372 0.5702
O ×8 at 0.6033 0.3878 0.5981
O ×8 at 0.5962 0.0418 0.5929
O ×8 at 0.0125 0.2715 0.6257
O ×8 at 0.9841 0.7345 0.5844
O ×8 at 0.6651 0.7356 0.6683
O ×8 at 0.0896 0.5127 0.8357
Volume 332.1 Å³ per formula unit, formation energy −83.37 eV per formula unit

---

Li2Al2SiO6
Space group C222 (No. 21), 22 atoms in the conventional cell
Cell: a = 5.251 Å, b = 9.081 Å, c = 5.699 Å
Li ×4 at 0.5000 0.5000 0.7171
Al ×4 at 0.7500 0.2500 0.6620
Si ×2 at 0.0000 0.5000 0.0000
O ×8 at 0.8115 0.5965 0.1624
O ×4 at 0.0000 0.8240 0.5000
Volume 135.8 Å³ per formula unit, formation energy −34.35 eV per formula unit

---

LiAlSiO4
Space group Pc (No. 7), 28 atoms in the conventional cell
Cell: a = 8.049 Å, b = 5.084 Å, c = 8.124 Å, β = 106.40 °
Li ×2 at 0.5018 0.8330 0.2779
Li ×2 at 0.9731 0.6554 0.5809
Al ×2 at 0.3685 0.6744 0.8796
Al ×2 at 0.8666 0.1671 0.7118
Si ×2 at 0.7397 0.3303 0.3325
Si ×2 at 0.2464 0.1700 0.0046
O ×2 at 0.3237 0.8739 0.0360
O ×2 at 0.7138 0.3603 0.7782
O ×2 at 0.0542 0.2035 0.8765
O ×2 at 0.3824 0.3431 0.9339
O ×2 at 0.5592 0.2048 0.3436
O ×2 at 0.2169 0.7222 0.6822
O ×2 at 0.8123 0.8329 0.6947
O ×2 at 0.8804 0.3080 0.5207
Volume 79.7 Å³ per formula unit, formation energy −22.17 eV per formula unit